Reaction energies between solids at 0 K (computed)

3 BeCl2 + 2 NdI3 ⟶ 3 BeI2 + 2 NdCl3   -0.16 ± 0.12 eV
3 LiI + K3N ⟶ Li3N + 3 KI   -5.43 ± 0.3 eV
6 KBr + Ga2Se3 ⟶ 3 K2Se + 2 GaBr3   8.51 ± 0.5 eV


Al2O3 + Lu2S3 = Al2S3 + Lu2O3   2.67 ± 0.2 eV
3 ZnSe + La2Te3 = 3 ZnTe + La2Se3   -0.48 ± 0.3 eV
2 NaF + Cs2O = Na2O + 2 CsF   -0.34 ± 0.12 eV
3 Ag2S + Sc2O3 = 3 Ag2O + Sc2S3   8.70 ± 0.3 eV
2 NaCl + CaBr2 = 2 NaBr + CaCl2   -0.14 ± 0.05 eV
2 RbBr + MgF2 = 2 RbF + MgBr2   2.87 ± 0.05 eV


3 MgBr2 + Y2O3 -> 3 MgO + 2 YBr3   -19 ± 20 kJ/mol
Ga2O3 + 2 NdI3 -> 2 GaI3 + Nd2O3   30 ± 20 kJ/mol
3 ZnSe + Ga2S3 -> 3 ZnS + Ga2Se3   -11 ± 30 kJ/mol
Li2Te + Cs2S -> Li2S + Cs2Te   -93 ± 17 kJ/mol
MgTe + BaS -> MgS + BaTe   -61 ± 12 kJ/mol
3 CsF + ScBr3 -> 3 CsBr + ScF3   -476 ± 7 kJ/mol


3 CdBr2 + 2 AlCl3 -> 3 CdCl2 + 2 AlBr3   1.65 ± 0.12 eV
2 CdI2 + ZrF4 -> 2 CdF2 + ZrI4   4.36 ± 0.08 eV
3 CaS + 2 GdN -> Ca3N2 + Gd2S3   5.58 ± 0.3 eV
Na3N + GaCl3 -> 3 NaCl + GaN   -9.61 ± 0.3 eV
La2Te3 + 2 LuI3 -> 2 LaI3 + Lu2Te3   -1.14 ± 0.4 eV
LiCl + RbF -> LiF + RbCl   -0.92 ± 0.03 eV
4 RbBr + ZrTe2 -> 2 Rb2Te + ZrBr4   4.93 ± 0.3 eV
3 K2S + 2 NdCl3 -> 6 KCl + Nd2S3   -6.48 ± 0.4 eV